Crystal structures (calculated, from a machine-learned potential, ±1.2 kcal/mol per atom)

### NaPd6HoO8
Space group Pm-3 (No. 200), 16 atoms in the conventional cell
Cell: a = 5.711 Å
Na ×1 at 0.0000 0.0000 0.0000; neighbours 8 O at 2.56 Å
Ho ×1 at 0.5000 0.5000 0.5000; neighbours 8 O at 2.38 Å
Pd ×6 at 0.7511 0.5000 0.0000; neighbours 4 O at 2.02 Å
O ×8 at 0.7409 0.7409 0.7409; neighbours 3 Pd at 2.02 Å, 1 Ho at 2.38 Å, 1 Na at 2.56 Å
Volume 186.2 Å³ per formula unit, formation energy -471 kcal/mol

### Fe3Ni3B2
Space group P2_1 (No. 4), 16 atoms in the conventional cell
Cell: a = 4.422 Å, b = 5.265 Å, c = 6.617 Å, β = 90.21 °
Fe ×2 at 0.1032 0.3222 0.8070; neighbours 3 B at 2.09–2.24 Å, 3 Fe at 2.44–2.47 Å, 8 Ni at 2.50–2.80 Å
Fe ×2 at 0.3996 0.6793 0.3113; neighbours 3 B at 2.06–2.23 Å, 5 Fe at 2.45–2.79 Å, 6 Ni at 2.48–2.72 Å
Fe ×2 at 0.4016 0.6821 0.6902; neighbours 3 B at 2.08–2.30 Å, 4 Fe at 2.44–2.79 Å, 7 Ni at 2.45–2.74 Å
Ni ×2 at 0.0944 0.3172 0.1847; neighbours 3 B at 2.04–2.29 Å, 6 Fe at 2.45–2.80 Å, 5 Ni at 2.53–2.75 Å
Ni ×2 at 0.6190 0.4730 0.0008; neighbours 2 B at 2.02 Å, 7 Fe at 2.52–2.73 Å, 5 Ni at 2.53–2.84 Å
Ni ×2 at 0.8836 0.5281 0.4988; neighbours 2 B at 2.01 Å, 8 Fe at 2.50–2.74 Å, 4 Ni at 2.54–2.83 Å
B ×2 at 0.8032 0.1214 0.9944; neighbours 4 Ni at 2.02–2.07 Å, 4 Fe at 2.09–2.30 Å
B ×2 at 0.6985 0.8768 0.5017; neighbours 3 Ni at 2.01–2.29 Å, 5 Fe at 2.06–2.24 Å
Volume 77.0 Å³ per formula unit, formation energy -29 kcal/mol

### Mn23C6
Space group Fm-3m (No. 225), 116 atoms in the conventional cell
Cell: a = 10.474 Å
Mn ×4 at 0.0000 0.0000 0.5000; neighbours 12 Mn at 2.50 Å
Mn ×8 at 0.2500 0.2500 0.2500; neighbours 16 Mn at 2.40–2.88 Å
Mn ×32 at 0.8821 0.1179 0.8821; neighbours 3 C at 2.07 Å, 13 Mn at 2.40–3.49 Å
Mn ×48 at 0.6689 0.8311 0.0000; neighbours 2 C at 2.09 Å, 14 Mn at 2.40–3.54 Å
C ×24 at 0.0000 0.0000 0.7758; neighbours 8 Mn at 2.07–2.09 Å
Volume 287.2 Å³ per formula unit, formation energy -50 kcal/mol

### Ca2AgGa7
Space group P-4m2 (No. 115), 10 atoms in the conventional cell
Cell: a = 4.243 Å, c = 10.965 Å
Ca ×2 at 0.5000 0.0000 0.7534; neighbours 14 Ga at 3.23–3.50 Å, 2 Ag at 3.44 Å, 4 Ca at 4.24 Å
Ga ×2 at 0.0000 0.5000 0.8627; neighbours 3 Ga at 2.45–2.60 Å, 2 Ag at 2.60 Å, 4 Ca at 3.23 Å
Ga ×2 at 0.5000 0.0000 0.3610; neighbours 5 Ga at 2.45–2.61 Å, 4 Ca at 3.25 Å
Ga ×1 at 0.0000 0.0000 0.5000; neighbours 8 Ga at 2.61–3.00 Å, 4 Ca at 3.50 Å
Ga ×1 at 0.0000 0.0000 0.0000; neighbours 4 Ga at 2.60 Å, 4 Ag at 3.00 Å, 4 Ca at 3.44 Å
Ga ×1 at 0.5000 0.5000 0.5000; neighbours 8 Ga at 2.61–3.00 Å, 4 Ca at 3.50 Å
Ag ×1 at 0.5000 0.5000 0.0000; neighbours 8 Ga at 2.60–3.00 Å, 4 Ca at 3.44 Å
Volume 197.4 Å³ per formula unit, formation energy -89 kcal/mol